Crystal structure (computed, ±5 kJ/mol per atom)

### RbH8B6O7
Space group P-1 (No. 2), 88 atoms in the conventional cell
Cell: a = 8.666 Å, b = 8.727 Å, c = 11.855 Å, α = 93.09 °, β = 90.00 °, γ = 119.71 °
Rb ×2 at 0.1388 0.3375 0.4784; neighbours 10 O at 2.90–3.54 Å
Rb ×2 at 0.6983 0.3372 0.9793; neighbours 10 O at 2.90–3.47 Å
B ×2 at 0.6737 0.9815 0.4530; neighbours 1 O at 1.45 Å, 5 B at 1.76–1.80 Å
B ×2 at 0.8074 0.9810 0.9532; neighbours 1 O at 1.45 Å, 5 B at 1.76–1.80 Å
B ×2 at 0.3060 0.8861 0.4210; neighbours 1 O at 1.44 Å, 5 B at 1.79 Å
B ×2 at 0.5580 0.8766 0.5773; neighbours 1 O at 1.44 Å, 5 B at 1.77–1.80 Å
B ×2 at 0.0804 0.8862 0.9210; neighbours 1 O at 1.44 Å, 5 B at 1.79–1.81 Å
B ×2 at 0.8190 0.8763 0.0776; neighbours 1 O at 1.44 Å, 5 B at 1.77–1.81 Å
B ×2 at 0.3296 0.8172 0.5572; neighbours 1 O at 1.43 Å, 5 B at 1.78–1.80 Å
B ×2 at 0.4546 0.8021 0.4406; neighbours 1 O at 1.43 Å, 5 B at 1.76–1.80 Å
B ×2 at 0.9885 0.8174 0.0573; neighbours 1 O at 1.43 Å, 5 B at 1.78–1.80 Å
B ×2 at 0.8479 0.8019 0.9408; neighbours 1 O at 1.43 Å, 5 B at 1.76–1.80 Å
B ×2 at 0.9674 0.9887 0.8588; neighbours 1 O at 1.44 Å, 5 B at 1.76–1.80 Å
B ×2 at 0.5212 0.9889 0.3586; neighbours 1 O at 1.44 Å, 5 B at 1.76–1.80 Å
H ×2 at 0.7385 0.8295 0.3655; neighbours 1 O at 0.97 Å
H ×2 at 0.5902 0.8284 0.8664; neighbours 1 O at 0.97 Å
H ×2 at 0.1167 0.8626 0.3121; neighbours 1 O at 0.97 Å
H ×2 at 0.7151 0.8354 0.6813; neighbours 1 O at 0.97 Å
H ×2 at 0.2463 0.8628 0.8121; neighbours 1 O at 0.97 Å
H ×2 at 0.6204 0.8347 0.1813; neighbours 1 O at 0.97 Å
H ×2 at 0.2170 0.6232 0.6647; neighbours 1 O at 0.96 Å
H ×2 at 0.3599 0.5963 0.3274; neighbours 1 O at 0.96 Å
H ×2 at 0.9069 0.6224 0.1642; neighbours 1 O at 0.96 Å
H ×2 at 0.7378 0.5958 0.8279; neighbours 1 O at 0.96 Å
H ×2 at 0.0278 0.9869 0.6927; neighbours 1 O at 0.98 Å
H ×2 at 0.4591 0.9873 0.1925; neighbours 1 O at 0.98 Å
H ×2 at 0.3500 0.4218 0.7890; neighbours 1 O at 0.98 Å
H ×2 at 0.0284 0.4026 0.2212; neighbours 1 O at 0.98 Å
H ×2 at 0.5687 0.4158 0.2857; neighbours 1 O at 0.98 Å
H ×2 at 0.8742 0.4029 0.7207; neighbours 1 O at 0.98 Å
O ×2 at 0.8069 0.9424 0.4077; neighbours 1 H at 0.97 Å, 1 B at 1.45 Å, 2 Rb at 3.08–3.27 Å
O ×2 at 0.6351 0.9417 0.9081; neighbours 1 H at 0.97 Å, 1 B at 1.45 Å, 2 Rb at 3.07–3.28 Å
O ×2 at 0.1444 0.7856 0.3538; neighbours 1 H at 0.97 Å, 1 B at 1.44 Å, 1 Rb at 2.96 Å
O ×2 at 0.6021 0.7660 0.6395; neighbours 1 H at 0.97 Å, 1 B at 1.44 Å, 1 Rb at 3.11 Å
O ×2 at 0.1415 0.7858 0.8536; neighbours 1 H at 0.97 Å, 1 B at 1.44 Å, 1 Rb at 2.95 Å
O ×2 at 0.6648 0.7656 0.1400; neighbours 1 H at 0.97 Å, 1 B at 1.44 Å, 1 Rb at 3.13 Å
O ×2 at 0.1836 0.6627 0.5994; neighbours 1 H at 0.96 Å, 1 B at 1.43 Å, 2 Rb at 2.94 Å
O ×2 at 0.4421 0.6429 0.3915; neighbours 1 H at 0.96 Å, 1 B at 1.43 Å, 1 Rb at 2.90 Å
O ×2 at 0.9808 0.6631 0.0995; neighbours 1 H at 0.96 Å, 1 B at 1.43 Å, 2 Rb at 2.94–2.96 Å
O ×2 at 0.7018 0.6424 0.8919; neighbours 1 H at 0.96 Å, 1 B at 1.43 Å, 1 Rb at 2.90 Å
O ×2 at 0.9288 0.9724 0.7391; neighbours 1 H at 0.98 Å, 1 B at 1.44 Å, 1 Rb at 3.46 Å
O ×2 at 0.5432 0.9722 0.2389; neighbours 1 H at 0.98 Å, 1 B at 1.44 Å, 1 Rb at 3.47 Å
O ×2 at 0.3239 0.5052 0.7534; neighbours 2 H at 0.98 Å, 2 Rb at 3.43–3.54 Å
O ×2 at 0.1432 0.4995 0.2504; neighbours 2 H at 0.98 Å, 2 Rb at 3.11–3.13 Å
Volume 194.3 Å³ per formula unit, formation energy -2669 kJ/mol

---

### Rb2H5B7O14
Space group P2_1/c (No. 14), 112 atoms in the conventional cell
Cell: a = 7.943 Å, b = 11.601 Å, c = 14.544 Å, β = 110.77 °
Rb ×4 at 0.3064 0.9765 0.5724; neighbours 8 O at 2.80–3.23 Å
Rb ×4 at 0.9787 0.6723 0.4359; neighbours 10 O at 2.86–3.59 Å
B ×4 at 0.5810 0.7672 0.5211; neighbours 4 O at 1.42–1.49 Å
B ×4 at 0.3254 0.8250 0.3641; neighbours 4 O at 1.41–1.50 Å
B ×4 at 0.4124 0.6198 0.3996; neighbours 3 O at 1.36–1.39 Å
B ×4 at 0.6735 0.7874 0.7028; neighbours 3 O at 1.34–1.39 Å
B ×4 at 0.8979 0.8058 0.6308; neighbours 3 O at 1.35–1.39 Å
B ×4 at 0.0222 0.9105 0.2901; neighbours 3 O at 1.35–1.39 Å
B ×4 at 0.2208 0.9190 0.2007; neighbours 3 O at 1.35–1.38 Å
H ×4 at 0.4130 0.4493 0.4256; neighbours 1 O at 0.99 Å
H ×4 at 0.1521 0.8213 0.7106; neighbours 1 O at 0.98 Å
H ×4 at 0.7734 0.9625 0.2339; neighbours 1 O at 0.98 Å
H ×4 at 0.5254 0.7428 0.7775; neighbours 1 O at 0.97 Å
H ×4 at 0.3677 0.9554 0.1224; neighbours 1 O at 0.97 Å
O ×4 at 0.4708 0.8479 0.4524; neighbours 2 B at 1.41 Å, 2 Rb at 2.80–2.93 Å
O ×4 at 0.3009 0.6993 0.3403; neighbours 2 B at 1.36–1.49 Å, 1 Rb at 3.33 Å
O ×4 at 0.5453 0.6464 0.4857; neighbours 2 B at 1.36–1.48 Å
O ×4 at 0.5453 0.7716 0.6141; neighbours 2 B at 1.34–1.48 Å, 1 Rb at 2.97 Å
O ×4 at 0.8512 0.8106 0.7140; neighbours 2 B at 1.39 Å, 1 Rb at 3.03 Å
O ×4 at 0.7741 0.7921 0.5400; neighbours 2 B at 1.35–1.49 Å, 2 Rb at 2.93–3.09 Å
O ×4 at 0.1552 0.8691 0.3702; neighbours 2 B at 1.35–1.48 Å, 2 Rb at 3.01–3.02 Å
O ×4 at 0.0489 0.9309 0.2021; neighbours 2 B at 1.38 Å, 1 Rb at 3.41 Å
O ×4 at 0.3591 0.8798 0.2792; neighbours 2 B at 1.35–1.50 Å, 1 Rb at 3.23 Å
O ×4 at 0.3860 0.5052 0.3709; neighbours 1 H at 0.99 Å, 1 B at 1.39 Å
O ×4 at 0.6356 0.7853 0.7873; neighbours 1 H at 0.97 Å, 1 B at 1.37 Å, 1 Rb at 2.86 Å
O ×4 at 0.0757 0.8158 0.6413; neighbours 1 H at 0.98 Å, 1 B at 1.37 Å, 2 Rb at 3.02–3.26 Å
O ×4 at 0.8594 0.9344 0.2965; neighbours 1 H at 0.98 Å, 1 B at 1.36 Å, 2 Rb at 2.87–3.59 Å
O ×4 at 0.2418 0.9536 0.1151; neighbours 1 H at 0.97 Å, 1 B at 1.37 Å, 2 Rb at 3.02–3.07 Å
Volume 313.2 Å³ per formula unit, formation energy -6208 kJ/mol